Relaxed crystal structures (calculated, ±0.05 eV per atom)

### CsRb2AsF6
Space group Fm-3m (No. 225), 40 atoms in the conventional cell
Cell: a = 9.543 Å
Cs ×4 at 0.5000 0.5000 0.5000; neighbours 6 F at 2.74 Å
Rb ×8 at 0.2500 0.7500 0.2500; neighbours 12 F at 3.39 Å
As ×4 at 0.5000 0.0000 0.5000; neighbours 6 F at 2.03 Å
F ×24 at 0.2132 0.0000 0.0000; neighbours 1 As at 2.03 Å, 1 Cs at 2.74 Å, 4 Rb at 3.39 Å
Volume 217.3 Å³ per formula unit, formation energy -25.42 eV per formula unit
Same arrangement of atoms: CsRb2TmCl6

---

### CsFe2As2
Space group I4/mmm (No. 139), 10 atoms in the conventional cell
Cell: a = 3.848 Å, c = 15.067 Å
Cs ×2 at 0.5000 0.5000 0.5000; neighbours 8 As at 3.60 Å, 8 Cs at 3.85–5.44 Å, 8 Fe at 4.23 Å
Fe ×4 at 0.0000 0.5000 0.2500; neighbours 4 As at 2.38 Å, 4 Fe at 2.72 Å, 4 Cs at 4.23 Å
As ×4 at 0.5000 0.5000 0.1568; neighbours 4 Fe at 2.38 Å, 4 Cs at 3.60 Å
Volume 111.5 Å³ per formula unit, formation energy -1.60 eV per formula unit

---

### CsFe4As3
Space group P4/mmm (No. 123), 8 atoms in the conventional cell
Cell: a = 3.847 Å, c = 10.518 Å
Cs ×1 at 0.5000 0.5000 0.5000; neighbours 8 As at 3.61 Å, 8 Cs at 3.85–5.44 Å, 8 Fe at 4.27 Å
Fe ×4 at 0.0000 0.5000 0.8626; neighbours 4 As at 2.41 Å, 5 Fe at 2.72–2.89 Å, 2 Cs at 4.27 Å
As ×2 at 0.0000 0.0000 0.7249; neighbours 4 Fe at 2.41 Å, 4 Cs at 3.61 Å
As ×1 at 0.5000 0.5000 0.0000; neighbours 8 Fe at 2.41 Å
Volume 155.7 Å³ per formula unit, formation energy -1.24 eV per formula unit

### Cs3GaAs2
Space group P2_1/c (No. 14), 48 atoms in the conventional cell
Cell: a = 11.217 Å, b = 8.717 Å, c = 19.291 Å, β = 98.91 °
Cs ×4 at 0.6225 0.4303 0.3868; neighbours 6 As at 3.69–4.19 Å, 2 Ga at 3.72–3.85 Å, 10 Cs at 3.86–5.64 Å
Cs ×4 at 0.7044 0.8766 0.3399; neighbours 5 As at 3.49–4.12 Å, 1 Ga at 3.73 Å, 11 Cs at 3.98–5.35 Å
Cs ×4 at 0.8456 0.0186 0.5311; neighbours 6 As at 3.61–4.47 Å, 4 Ga at 3.74–4.50 Å, 9 Cs at 3.85–5.87 Å
Cs ×4 at 0.7381 0.9201 0.0747; neighbours 3 Ga at 3.56–4.14 Å, 5 As at 3.70–4.11 Å, 10 Cs at 3.88–5.83 Å
Cs ×4 at 0.9198 0.5492 0.2576; neighbours 4 As at 3.52–3.70 Å, 1 Ga at 3.85 Å, 11 Cs at 4.12–5.87 Å
Cs ×4 at 0.6431 0.2385 0.2087; neighbours 4 As at 3.54–3.70 Å, 1 Ga at 3.83 Å, 10 Cs at 3.86–5.78 Å
Ga ×4 at 0.9527 0.3799 0.4438; neighbours 3 As at 2.33–2.45 Å, 6 Cs at 3.56–4.14 Å
Ga ×4 at 0.5387 0.5565 0.0762; neighbours 3 As at 2.35–2.47 Å, 6 Cs at 3.73–4.50 Å
As ×4 at 0.8924 0.1974 0.3576; neighbours 1 Ga at 2.33 Å, 7 Cs at 3.49–3.85 Å
As ×4 at 0.0488 0.3397 0.5652; neighbours 2 Ga at 2.45 Å, 7 Cs at 3.52–4.17 Å
As ×4 at 0.5120 0.2910 0.0313; neighbours 2 Ga at 2.45–2.47 Å, 8 Cs at 3.54–4.47 Å
As ×4 at 0.6015 0.6451 0.1911; neighbours 1 Ga at 2.35 Å, 8 Cs at 3.55–4.19 Å
Volume 232.9 Å³ per formula unit, formation energy -3.65 eV per formula unit

### CsGaH5As3O12
Space group Cc (No. 9), 88 atoms in the conventional cell
Cell: a = 4.706 Å, b = 14.558 Å, c = 15.065 Å, β = 93.64 °
Cs ×4 at 0.0128 0.0043 0.4997; neighbours 12 O at 3.10–3.92 Å
Ga ×4 at 0.4968 0.3564 0.7524; neighbours 6 O at 1.94–2.01 Å
As ×4 at 0.4979 0.0063 0.7517; neighbours 4 O at 1.66–1.71 Å
As ×4 at 0.9654 0.2825 0.6256; neighbours 4 O at 1.66–1.72 Å
As ×4 at 0.0235 0.2826 0.8801; neighbours 4 O at 1.67–1.73 Å
H ×4 at 0.3013 0.1381 0.6920; neighbours 1 O at 0.98 Å
H ×4 at 0.7010 0.1372 0.8106; neighbours 1 O at 0.98 Å
H ×4 at 0.6525 0.1815 0.5612; neighbours 1 O at 1.00 Å
H ×4 at 0.3394 0.1752 0.9300; neighbours 1 O at 0.98 Å
H ×4 at 0.2237 0.2687 0.5067; neighbours 1 O at 1.03 Å
O ×4 at 0.2425 0.2588 0.6965; neighbours 1 As at 1.67 Å, 1 Ga at 2.01 Å
O ×4 at 0.7553 0.2598 0.8037; neighbours 1 As at 1.69 Å, 1 Ga at 1.98 Å
O ×4 at 0.3370 0.0751 0.6716; neighbours 1 H at 0.98 Å, 1 As at 1.71 Å, 1 Cs at 3.10 Å
O ×4 at 0.6609 0.0748 0.8318; neighbours 1 H at 0.98 Å, 1 As at 1.71 Å, 1 Cs at 3.15 Å
O ×4 at 0.7564 0.4491 0.8060; neighbours 1 As at 1.66 Å, 1 Ga at 1.96 Å, 1 Cs at 3.27 Å
O ×4 at 0.2368 0.4481 0.6971; neighbours 1 As at 1.67 Å, 1 Ga at 1.96 Å, 1 Cs at 3.42 Å
O ×4 at 0.0883 0.3190 0.5264; neighbours 1 H at 1.03 Å, 1 As at 1.72 Å, 2 Cs at 3.40–3.83 Å
O ×4 at 0.9079 0.3103 0.9790; neighbours 1 As at 1.67 Å, 2 Cs at 3.30–3.92 Å
O ×4 at 0.8191 0.1767 0.6057; neighbours 1 H at 1.00 Å, 1 As at 1.71 Å, 1 Cs at 3.14 Å
O ×4 at 0.1716 0.1741 0.8883; neighbours 1 H at 0.98 Å, 1 As at 1.73 Å, 1 Cs at 3.21 Å
O ×4 at 0.7137 0.3585 0.6449; neighbours 1 As at 1.66 Å, 1 Ga at 1.97 Å, 1 Cs at 3.15 Å
O ×4 at 0.2788 0.3572 0.8571; neighbours 1 As at 1.67 Å, 1 Ga at 1.94 Å, 1 Cs at 3.10 Å
Volume 257.5 Å³ per formula unit, formation energy -33.93 eV per formula unit